Crystal structures (computed, ±5 kJ/mol per atom)

NdIr3Si2
Space group Imma (No. 74), 24 atoms in the conventional cell
Cell: a = 7.157 Å, b = 9.678 Å, c = 5.572 Å
Nd ×4 at 0.5000 0.7500 0.2771
Si ×8 at 0.5000 0.5791 0.7994
Ir ×4 at 0.2500 0.7500 0.7500
Ir ×8 at 0.7190 0.0000 0.5000
Volume 96.5 Å³ per formula unit, formation energy -547 kJ/mol

---

NdIr2Si2
Space group I4/mmm (No. 139), 10 atoms in the conventional cell
Cell: a = 4.072 Å, c = 10.072 Å
Nd ×2 at 0.5000 0.5000 0.5000
Si ×4 at 0.5000 0.5000 0.8758
Ir ×4 at 0.5000 0.0000 0.7500
Volume 83.5 Å³ per formula unit, formation energy -518 kJ/mol

---

NdIrSn
Space group P-62m (No. 189), 9 atoms in the conventional cell
Cell: a = 7.392 Å, c = 4.094 Å
Nd ×3 at 0.5879 0.0000 0.5000
Sn ×3 at 0.2513 0.0000 0.0000
Ir ×2 at 0.3333 0.6667 0.0000
Ir ×1 at 0.0000 0.0000 0.5000
Volume 64.6 Å³ per formula unit, formation energy -260 kJ/mol

---

Nd2IrZn
Space group Fm-3m (No. 225), 16 atoms in the conventional cell
Cell: a = 7.095 Å
Nd ×8 at 0.7500 0.7500 0.7500
Zn ×4 at 0.0000 0.5000 0.0000
Ir ×4 at 0.0000 0.0000 0.0000
Volume 89.3 Å³ per formula unit, formation energy -192 kJ/mol

---

Ir3Ni
Space group I4/mmm (No. 139), 8 atoms in the conventional cell
Cell: a = 3.749 Å, c = 7.552 Å
Ni ×2 at 0.0000 0.0000 0.0000
Ir ×4 at 0.0000 0.5000 0.2500
Ir ×2 at 0.0000 0.0000 0.5000
Volume 53.1 Å³ per formula unit, formation energy -2 kJ/mol

---

Sr2NiIrO6
Space group Fm-3m (No. 225), 40 atoms in the conventional cell
Cell: a = 7.821 Å
Sr ×8 at 0.2500 0.7500 0.2500
Ni ×4 at 0.0000 0.0000 0.0000
Ir ×4 at 0.0000 0.0000 0.5000
O ×24 at 0.0000 0.5000 0.2444
Volume 119.6 Å³ per formula unit, formation energy -1830 kJ/mol

---

Sr3NiIrO6
Space group C2/c (No. 15), 44 atoms in the conventional cell
Cell: a = 9.191 Å, b = 9.547 Å, c = 6.671 Å, β = 92.79 °
Sr ×8 at 0.8171 0.0673 0.1136
Sr ×4 at 0.0000 0.6158 0.7500
Ni ×4 at 0.5000 0.7531 0.7500
Ir ×4 at 0.7500 0.7500 0.0000
O ×8 at 0.6227 0.9123 0.9103
O ×8 at 0.5622 0.6503 0.0397
O ×8 at 0.7205 0.6888 0.7115
Volume 146.2 Å³ per formula unit, formation energy -2345 kJ/mol

---

Tb2IrNi
Space group Fm-3m (No. 225), 16 atoms in the conventional cell
Cell: a = 6.790 Å
Tb ×8 at 0.7500 0.7500 0.2500
Ni ×4 at 0.5000 0.5000 0.0000
Ir ×4 at 0.0000 0.0000 0.5000
Volume 78.3 Å³ per formula unit, formation energy -230 kJ/mol